Crystal structures (calculated, ±5 kJ/mol per atom)

Hf2TcFe
Space group Fm-3m (No. 225), 16 atoms in the conventional cell
Cell: a = 6.389 Å
Hf ×8 at 0.7500 0.2500 0.2500; neighbours 4 Fe at 2.77 Å, 4 Tc at 2.77 Å, 6 Hf at 3.19 Å
Fe ×4 at 0.0000 0.0000 0.0000; neighbours 8 Hf at 2.77 Å, 6 Tc at 3.19 Å
Tc ×4 at 0.5000 0.5000 0.5000; neighbours 8 Hf at 2.77 Å, 6 Fe at 3.19 Å
Volume 65.2 Å³ per formula unit, formation energy -150 kJ/mol
Same arrangement of atoms: Sr2CaEu, Sc2OsZn, MnRh2Ga, VOs2Si

---

Hf8FeTe6
Space group Pmmn (No. 59), 30 atoms in the conventional cell, origin choice 2
Cell: a = 3.721 Å, b = 25.784 Å, c = 7.551 Å
Hf ×4 at 0.2500 0.1822 0.7622; neighbours 2 Fe at 2.61 Å, 3 Te at 2.95 Å, 9 Hf at 3.08–3.72 Å
Hf ×2 at 0.2500 0.2500 0.4260; neighbours 2 Fe at 2.74 Å, 2 Te at 2.98 Å, 10 Hf at 3.08–3.72 Å
Hf ×4 at 0.7500 0.5512 0.4416; neighbours 5 Te at 2.84 Å, 7 Hf at 3.28–3.72 Å
Hf ×4 at 0.2500 0.6503 0.5587; neighbours 4 Te at 2.92–3.09 Å, 9 Hf at 3.16–3.92 Å, 1 Fe at 3.20 Å
Hf ×2 at 0.7500 0.2500 0.0488; neighbours 1 Fe at 2.68 Å, 4 Te at 2.92 Å, 10 Hf at 3.35–3.92 Å
Fe ×2 at 0.7500 0.2500 0.6932; neighbours 9 Hf at 2.61–3.20 Å
Te ×4 at 0.7500 0.0937 0.8020; neighbours 5 Hf at 2.84–3.09 Å
Te ×4 at 0.7500 0.8322 0.8506; neighbours 6 Hf at 2.92–2.98 Å
Te ×4 at 0.2500 0.9525 0.7264; neighbours 4 Hf at 2.84–2.94 Å
Volume 362.2 Å³ per formula unit, formation energy -1085 kJ/mol

---

HfTiFe2
Space group P4/mmm (No. 123), 4 atoms in the conventional cell
Cell: a = 4.319 Å, c = 3.066 Å
Hf ×1 at 0.0000 0.0000 0.5000; neighbours 8 Fe at 2.65 Å, 4 Ti at 3.05 Å, 6 Hf at 3.07–4.32 Å
Ti ×1 at 0.5000 0.5000 0.5000; neighbours 8 Fe at 2.65 Å, 4 Hf at 3.05 Å, 2 Ti at 3.07 Å
Fe ×2 at 0.5000 0.0000 0.0000; neighbours 4 Ti at 2.65 Å, 4 Hf at 2.65 Å, 6 Fe at 3.05 Å
Volume 57.2 Å³ per formula unit, formation energy -106 kJ/mol